Crystal structure (computed, from a machine-learned potential, ±0.7 kcal/mol per atom)

SrEuMn4O12
Space group Cm (No. 8), 36 atoms in the conventional cell
Cell: a = 10.026 Å, b = 6.923 Å, c = 6.592 Å, β = 91.39 °
Sr ×2 at 0.5236 0.5000 0.4917; neighbours 8 O at 2.53–2.66 Å
Eu ×2 at 0.0304 0.5000 0.9971; neighbours 8 O at 2.30–2.60 Å
Mn ×4 at 0.7644 0.2554 0.2450; neighbours 5 O at 1.70–1.90 Å
Mn ×4 at 0.8122 0.2499 0.7537; neighbours 5 O at 1.69–1.85 Å
O ×2 at 0.2090 0.5000 0.2904; neighbours 2 Mn at 1.88 Å, 1 Eu at 2.60 Å
O ×2 at 0.3018 0.5000 0.6680; neighbours 2 Mn at 1.82 Å, 1 Sr at 2.53 Å
O ×2 at 0.6981 0.5000 0.2054; neighbours 2 Mn at 1.84 Å, 1 Sr at 2.60 Å
O ×2 at 0.8191 0.5000 0.8537; neighbours 2 Mn at 1.85 Å, 1 Eu at 2.30 Å
O ×4 at 0.9332 0.2691 0.2343; neighbours 1 Mn at 1.70 Å, 1 Eu at 2.45 Å, 1 Sr at 2.66 Å
O ×4 at 0.9810 0.2457 0.7662; neighbours 1 Mn at 1.69 Å, 1 Eu at 2.37 Å, 1 Sr at 2.53 Å
O ×4 at 0.7424 0.3181 0.5235; neighbours 2 Mn at 1.72–1.90 Å, 1 Sr at 2.53 Å
O ×4 at 0.2230 0.6926 0.9740; neighbours 2 Mn at 1.77–1.88 Å, 1 Eu at 2.35 Å
Volume 228.7 Å³ per formula unit, formation energy -769 kcal/mol

---

Li3Cr4P6O24
Space group P1 (No. 1), 74 atoms in the conventional cell
Cell: a = 9.395 Å, b = 9.560 Å, c = 9.642 Å, α = 84.28 °, β = 84.33 °, γ = 84.60 °
Li: neighbours 3 to 5 O at 1.81–2.48 Å
Cr: neighbours 6 O at 1.79–2.08 Å
P: neighbours 4 O at 1.46–1.59 Å
O: neighbours 1 P at 1.46–1.59 Å, 0 to 2 Cr at 1.79–2.08 Å, 0 to 2 Li at 1.81–2.48 Å
Volume 427.2 Å³ per formula unit, formation energy -1981 kcal/mol